Crystal structures (computed, ±0.05 eV per atom)

### MgTiH6O2F6
Space group P1 (No. 1), 16 atoms in the conventional cell
Cell: a = 5.296 Å, b = 5.709 Å, c = 6.304 Å, α = 92.40 °, β = 113.83 °, γ = 103.01 °
Mg ×1 at 0.5628 0.9955 0.3467; neighbours 4 F at 1.88–1.99 Å, 1 O at 2.17 Å
Ti ×1 at 0.9706 0.9968 0.9885; neighbours 6 F at 2.02–2.21 Å
H ×1 at 0.4584 0.5459 0.7324; neighbours 1 F at 1.04 Å
H ×1 at 0.2180 0.3387 0.4429; neighbours 1 O at 0.97 Å
H ×1 at 0.9984 0.7521 0.6344; neighbours 1 F at 0.97 Å
H ×1 at 0.0843 0.3102 0.6273; neighbours 1 O at 0.97 Å
H ×1 at 0.6059 0.5245 0.3291; neighbours 1 O at 0.99 Å
H ×1 at 0.8680 0.6867 0.2994; neighbours 1 O at 0.98 Å
O ×1 at 0.2106 0.4215 0.5775; neighbours 2 H at 0.97 Å
O ×1 at 0.7441 0.6861 0.3799; neighbours 2 H at 0.98 Å, 1 Mg at 2.17 Å
F ×1 at 0.7983 0.1273 0.6660; neighbours 1 Mg at 1.90 Å, 1 Ti at 2.11 Å
F ×1 at 0.7845 0.1074 0.1842; neighbours 1 Mg at 1.88 Å, 1 Ti at 2.02 Å
F ×1 at 0.6614 0.6496 0.8486; neighbours 1 H at 1.04 Å, 1 Ti at 2.15 Å
F ×1 at 0.3651 0.2563 0.2495; neighbours 1 Mg at 1.99 Å, 1 Ti at 2.21 Å
F ×1 at 0.1540 0.8348 0.7819; neighbours 1 H at 0.97 Å, 1 Ti at 2.20 Å
F ×1 at 0.1824 0.7979 0.2452; neighbours 1 Mg at 1.90 Å, 1 Ti at 2.10 Å
Volume 168.0 Å³ per formula unit, formation energy −33.27 eV per formula unit

### BaP3
Space group C2/m (No. 12), 16 atoms in the conventional cell
Cell: a = 11.579 Å, b = 7.625 Å, c = 4.727 Å, β = 112.84 °
Ba ×4 at 0.8276 0.0000 0.1864; neighbours 10 P at 3.18–3.58 Å, 6 Ba at 3.94–4.95 Å
P ×4 at 0.5933 0.0000 0.4865; neighbours 3 P at 2.19–2.21 Å, 2 Ba at 3.37–3.52 Å
P ×8 at 0.4144 0.2335 0.7895; neighbours 2 P at 2.19 Å, 4 Ba at 3.18–3.58 Å
Volume 96.2 Å³ per formula unit, formation energy −3.24 eV per formula unit


Crystal structures (±5 kJ/mol per atom)

### RuP3O9
Space group P2_1/c (No. 14), 52 atoms in the conventional cell
Cell: a = 6.303 Å, b = 15.318 Å, c = 8.350 Å, β = 106.76 °
P ×4 at 0.6519 0.5445 0.7223; neighbours 4 O at 1.49–1.59 Å
P ×4 at 0.9084 0.3860 0.7024; neighbours 4 O at 1.48–1.59 Å
P ×4 at 0.2905 0.3409 0.9834; neighbours 4 O at 1.47–1.59 Å
Ru ×4 at 0.3799 0.3639 0.6217; neighbours 6 O at 2.01–2.05 Å
O ×4 at 0.6849 0.6234 0.6273; neighbours 1 P at 1.49 Å, 1 Ru at 2.01 Å
O ×4 at 0.4418 0.4948 0.6559; neighbours 1 P at 1.49 Å, 1 Ru at 2.05 Å
O ×4 at 0.0555 0.3885 0.5925; neighbours 1 P at 1.48 Å, 1 Ru at 2.02 Å
O ×4 at 0.6977 0.3368 0.6390; neighbours 1 P at 1.49 Å, 1 Ru at 2.01 Å
O ×4 at 0.0360 0.1531 0.3797; neighbours 2 P at 1.58 Å
O ×4 at 0.3242 0.0720 0.5913; neighbours 2 P at 1.58 Å
O ×4 at 0.8620 0.0170 0.2505; neighbours 2 P at 1.59 Å
O ×4 at 0.3155 0.2338 0.5980; neighbours 1 P at 1.47 Å, 1 Ru at 2.03 Å
O ×4 at 0.4345 0.1496 0.3709; neighbours 1 P at 1.49 Å, 1 Ru at 2.02 Å
Volume 193.0 Å³ per formula unit, formation energy -2610 kJ/mol

---

### Na4Bi2O5
Space group P-1 (No. 2), 22 atoms in the conventional cell
Cell: a = 5.132 Å, b = 8.689 Å, c = 8.854 Å, α = 102.94 °, β = 106.49 °, γ = 107.16 °
Na ×2 at 0.1205 0.2045 0.5481; neighbours 6 O at 2.44–2.60 Å
Na ×2 at 0.4097 0.9960 0.3242; neighbours 5 O at 2.25–2.72 Å
Na ×2 at 0.3766 0.6198 0.6285; neighbours 6 O at 2.34–2.66 Å
Na ×2 at 0.3969 0.2998 0.9620; neighbours 4 O at 2.28–2.48 Å
Bi ×2 at 0.1132 0.8749 0.8720; neighbours 4 O at 2.02–2.45 Å
Bi ×2 at 0.1415 0.5632 0.2330; neighbours 3 O at 2.03–2.11 Å
O ×2 at 0.2772 0.4534 0.7946; neighbours 1 Bi at 2.05 Å, 4 Na at 2.28–2.44 Å
O ×2 at 0.1321 0.3793 0.3536; neighbours 2 Bi at 2.11–2.33 Å, 4 Na at 2.48–2.66 Å
O ×2 at 0.1483 0.0234 0.7270; neighbours 1 Bi at 2.02 Å, 5 Na at 2.47–2.72 Å
O ×2 at 0.3581 0.7748 0.4403; neighbours 1 Bi at 2.03 Å, 5 Na at 2.25–2.60 Å
O ×2 at 0.7113 0.8733 0.8788; neighbours 2 Bi at 2.08–2.45 Å, 3 Na at 2.34–2.48 Å
Volume 170.4 Å³ per formula unit, formation energy -1618 kJ/mol

---

### FeZrF6
Space group R-3 (No. 148), 24 atoms in the conventional cell
Cell: a = 5.464 Å, c = 14.159 Å
Zr ×3 at 0.3333 0.6667 0.1667; neighbours 6 F at 2.00 Å
Fe ×3 at 0.0000 0.0000 0.0000; neighbours 6 F at 2.05 Å
F ×18 at 0.0033 0.5908 0.2485; neighbours 1 Zr at 2.00 Å, 1 Fe at 2.05 Å
Volume 122.0 Å³ per formula unit, formation energy -2619 kJ/mol
Same arrangement of atoms: WTeO6, LiVF6, LiAsF6, LiNbF6

---

### NaLi3Si6
Space group Pnma (No. 62), 40 atoms in the conventional cell
Cell: a = 17.883 Å, b = 3.779 Å, c = 10.233 Å
Na ×4 at 0.9241 0.7500 0.2506; neighbours 5 Li at 3.05–3.61 Å, 9 Si at 3.10–3.46 Å, 2 Na at 3.78 Å
Li ×4 at 0.4326 0.2500 0.0154; neighbours 5 Si at 2.66–2.94 Å, 4 Li at 2.95–3.08 Å, 2 Na at 3.05 Å
Li ×4 at 0.5267 0.2500 0.4089; neighbours 6 Si at 2.53–2.93 Å, 2 Li at 2.82 Å, 3 Na at 3.10–3.61 Å
Li ×4 at 0.3136 0.7500 0.9395; neighbours 7 Si at 2.59–2.89 Å, 2 Li at 2.95 Å
Si ×4 at 0.6961 0.2500 0.5231; neighbours 4 Si at 2.37–2.44 Å, 2 Li at 2.85 Å, 1 Na at 3.17 Å
Si ×4 at 0.5547 0.2500 0.1661; neighbours 2 Si at 2.39 Å, 5 Li at 2.53–2.67 Å, 2 Na at 3.12 Å
Si ×4 at 0.7950 0.2500 0.3588; neighbours 3 Si at 2.37–2.44 Å, 3 Li at 2.78–2.82 Å, 2 Na at 3.18 Å
Si ×4 at 0.6178 0.7500 0.4957; neighbours 3 Si at 2.37–2.43 Å, 3 Li at 2.65–2.76 Å, 2 Na at 3.31 Å
Si ×4 at 0.6174 0.7500 0.2583; neighbours 4 Si at 2.39–2.43 Å, 3 Li at 2.93 Å, 1 Na at 3.46 Å
Si ×4 at 0.7489 0.2500 0.7414; neighbours 4 Si at 2.37–2.43 Å, 2 Li at 2.89 Å, 1 Na at 3.10 Å
Volume 172.9 Å³ per formula unit, formation energy -128 kJ/mol

---

### Mg6Si5
Space group P1 (No. 1), 22 atoms in the conventional cell
Cell: a = 5.328 Å, b = 5.399 Å, c = 14.931 Å, α = 88.39 °, β = 82.63 °, γ = 78.65 °
Mg ×1 at 0.8579 0.5156 0.0689; neighbours 3 Si at 2.70–2.85 Å, 8 Mg at 3.08–3.38 Å
Mg ×1 at 0.1923 0.4698 0.4738; neighbours 5 Si at 2.79–3.00 Å, 6 Mg at 3.19–3.51 Å
Mg ×1 at 0.9749 0.1330 0.6916; neighbours 7 Si at 2.66–3.03 Å, 4 Mg at 3.01–3.52 Å
Mg ×1 at 0.3184 0.9894 0.3420; neighbours 6 Si at 2.74–2.98 Å, 6 Mg at 3.19–3.51 Å
Mg ×1 at 0.9877 0.5756 0.2819; neighbours 7 Si at 2.67–3.00 Å, 5 Mg at 3.19–3.46 Å
Mg ×1 at 0.8964 0.6944 0.8277; neighbours 4 Si at 2.75–3.02 Å, 7 Mg at 3.05–3.39 Å
Mg ×1 at 0.6995 0.6347 0.6275; neighbours 7 Si at 2.65–3.06 Å, 5 Mg at 3.01–3.52 Å
Mg ×1 at 0.7907 0.0977 0.4745; neighbours 6 Si at 2.75–2.94 Å, 4 Mg at 3.19–3.42 Å
Mg ×1 at 0.1451 0.9777 0.1261; neighbours 5 Si at 2.82–2.92 Å, 8 Mg at 3.10–3.47 Å
Mg ×1 at 0.1266 0.1809 0.9039; neighbours 3 Si at 2.66–2.89 Å, 9 Mg at 3.00–3.47 Å
Mg ×1 at 0.6462 0.0588 0.0088; neighbours 3 Si at 2.67–2.76 Å, 9 Mg at 3.00–3.36 Å
Mg ×1 at 0.3658 0.6353 0.9451; neighbours 3 Si at 2.72–3.08 Å, 9 Mg at 3.05–3.35 Å
Si ×1 at 0.5002 0.5240 0.2568; neighbours 3 Si at 2.42–2.47 Å, 3 Mg at 2.67–2.79 Å
Si ×1 at 0.3029 0.9275 0.5317; neighbours 3 Si at 2.52–2.56 Å, 7 Mg at 2.83–3.00 Å
Si ×1 at 0.6461 0.2462 0.8411; neighbours 1 Si at 2.51 Å, 7 Mg at 2.66–3.02 Å
Si ×1 at 0.3453 0.4351 0.1182; neighbours 1 Si at 2.42 Å, 7 Mg at 2.74–2.92 Å
Si ×1 at 0.6671 0.6238 0.4455; neighbours 1 Si at 2.52 Å, 7 Mg at 2.75–2.98 Å
Si ×1 at 0.4716 0.2016 0.6361; neighbours 3 Si at 2.42–2.54 Å, 5 Mg at 2.76–3.06 Å
Si ×1 at 0.1852 0.6133 0.6542; neighbours 2 Si at 2.44–2.56 Å, 6 Mg at 2.65–3.03 Å
Si ×1 at 0.7953 0.1355 0.2900; neighbours 2 Si at 2.40–2.44 Å, 6 Mg at 2.75–3.00 Å
Si ×1 at 0.6394 0.8980 0.1831; neighbours 2 Si at 2.40–2.47 Å, 6 Mg at 2.70–2.83 Å
Si ×1 at 0.4420 0.9356 0.7683; neighbours 2 Si at 2.42–2.51 Å, 5 Mg at 2.66–3.08 Å
Volume 208.8 Å³ per formula unit, formation energy 89 kJ/mol

---

### Fe3H
Space group C2 (No. 5), 16 atoms in the conventional cell
Cell: a = 8.739 Å, b = 4.155 Å, c = 4.144 Å, β = 90.11 °
Fe ×2 at 0.5000 0.2790 0.0000; neighbours 14 Fe at 2.49–2.95 Å
Fe ×4 at 0.6662 0.7716 0.0138; neighbours 2 H at 1.68–2.53 Å, 11 Fe at 2.49–2.92 Å
Fe ×2 at 0.0000 0.2722 0.5000; neighbours 2 H at 1.68 Å, 12 Fe at 2.45–2.95 Å
Fe ×4 at 0.8393 0.7895 0.5022; neighbours 2 H at 1.66–1.68 Å, 10 Fe at 2.45–2.83 Å
H ×4 at 0.8317 0.4143 0.3645; neighbours 5 Fe at 1.66–2.53 Å
Volume 37.6 Å³ per formula unit, formation energy 27 kJ/mol

---

### Ba2Cu3EuO7
Space group Pmmm (No. 47), 13 atoms in the conventional cell
Cell: a = 3.821 Å, b = 3.877 Å, c = 11.648 Å
Ba ×2 at 0.5000 0.5000 0.8176; neighbours 10 O at 2.74–2.97 Å
Eu ×1 at 0.5000 0.5000 0.5000; neighbours 8 O at 2.40–2.42 Å
Cu ×2 at 0.0000 0.0000 0.6474; neighbours 5 O at 1.93–2.26 Å
Cu ×1 at 0.0000 0.0000 0.0000; neighbours 4 O at 1.84–1.94 Å
O ×2 at 0.0000 0.5000 0.3751; neighbours 2 Cu at 1.96 Å, 2 Eu at 2.40 Å, 2 Ba at 2.95 Å
O ×2 at 0.0000 0.0000 0.1583; neighbours 2 Cu at 1.84–2.26 Å, 4 Ba at 2.74 Å
O ×2 at 0.5000 0.0000 0.3753; neighbours 2 Cu at 1.93 Å, 2 Eu at 2.42 Å, 2 Ba at 2.97 Å
O ×1 at 0.0000 0.5000 0.0000; neighbours 2 Cu at 1.94 Å, 4 Ba at 2.86 Å
Volume 172.6 Å³ per formula unit, formation energy -2520 kJ/mol

---

### CsAuS
Space group Cmcm (No. 63), 12 atoms in the conventional cell
Cell: a = 6.888 Å, b = 8.395 Å, c = 6.616 Å
Cs ×4 at 0.0000 0.8770 0.7500; neighbours 5 S at 3.49–3.65 Å
Au ×4 at 0.0000 0.5000 0.0000; neighbours 2 S at 2.31 Å
S ×4 at 0.0000 0.3074 0.7500; neighbours 2 Au at 2.31 Å, 5 Cs at 3.49–3.65 Å
Volume 95.7 Å³ per formula unit, formation energy -240 kJ/mol